## Lowest-energy products of mixtures of solids, 0 K (calculated, from a machine-learned potential)

3 GeSe + 2 Rh -> Rh2Ge3Se3   -296 ± 30 kJ/mol
La2Se3 + Pr -> 2 LaSe + PrSe   -159 ± 20 kJ/mol


## Polymorphs of Na2Ge2Se5 (±7 meV/atom)

1) Cmcm, 243.7 Å³ per formula unit, relative energy 13 meV/atom
   Na: 6 Se at 3.00–3.47 Å
   Ge: 4 Se at 2.28–2.37 Å
   Se: 1 to 2 Ge at 2.28–2.37 Å, 0 to 4 Na at 3.00–3.47 Å

2) Pna2_1, 234.6 Å³ per formula unit, relative energy 0 meV/atom
   Na: 6 Se at 2.88–3.63 Å
   Ge: 4 Se at 2.28–2.40 Å
   Se: 1 to 2 Ge at 2.28–2.40 Å, 1 to 4 Na at 2.88–3.63 Å


## Polymorphs of Cu8GeSe6 (±10 kJ/mol)

a) Cc, 267.1 Å³ per formula unit, energy above the lowest 12.4 kJ/mol; a = 7.261 Å, b = 12.602 Å, c = 11.676 Å, β = 90.6 °
   Cu: 3 to 4 Se at 2.35–2.81 Å
   Ge: 4 Se at 2.32–2.34 Å
   Se: 3 to 6 Cu at 2.35–2.81 Å, 0 to 1 Ge at 2.32–2.34 Å
b) P6_3cm, 266.6 Å³ per formula unit, energy above the lowest 0.0 kJ/mol; a = 12.552 Å, c = 11.724 Å
   Cu: 3 to 4 Se at 2.36–3.06 Å
   Ge: 4 Se at 2.33 Å
   Se: 3 to 7 Cu at 2.36–3.06 Å, 0 to 1 Ge at 2.33 Å


## Lowest-energy products of mixtures of solids, 0 K

GeSe + 2 K → Ge + K2Se   -3.36 ± 0.15 eV
Al2O3 + Cd: no products of lower energy found


6 GeSe + 3 Os = 2 OsGe2 + 2 GeSe2 + OsSe2
Formation energies (eV): GeSe -0.4853; Os 0.0000; OsGe2 -0.2576; GeSe2 -0.9709; OsSe2 -0.8983.
ΔE = 2×(-0.2576) + 2×(-0.9709) + 1×(-0.8983) − 6×(-0.4853) − 3×(0.0000) ≈ -0.44 ± 0.6 eV

4 FeCl3 + 2 U = Fe + 3 FeCl2 + 2 UCl3
Formation energies (eV): FeCl3 -4.24; U 0.00; Fe 0.00; FeCl2 -3.58; UCl3 -9.16.
ΔE = 1×(0.00) + 3×(-3.58) + 2×(-9.16) − 4×(-4.24) − 2×(0.00) = -12.10 ± 0.4 eV

As2Te3 + 3 MgTe = 2 As + 3 MgTe2
Formation energies (eV): As2Te3 -0.04; MgTe -2.15; As 0.00; MgTe2 -2.27.
ΔE = 2×(0.00) + 3×(-2.27) − 1×(-0.04) − 3×(-2.15) = -0.32 ± 0.4 eV

Ir2S3 + Yb2S3: no products of lower energy found

La2O3 + Tc: no products of lower energy found

PdSe + Ce2Se3: no products of lower energy found


## Bond lengths by coordination number

bond   neighbours  average length, median (Å)  average length, middle 80% (Å)  crystals  example
Ge–Se  3           2.56                        2.51–2.61                       5         KGe2Se4
Ge–Se  4           2.35                        2.33–2.38                       116       Na2ZnGe2Se6
Ge–Se  6           2.79                        2.75–2.81                       6         GeSe